Crystal structures (calculated, ±0.05 eV per atom)

Dy2H16S3O20
Space group C2/c (No. 15), 164 atoms in the conventional cell
Cell: a = 13.375 Å, b = 6.681 Å, c = 18.090 Å, β = 102.20 °
Dy ×8 at 0.1674 0.0220 0.8930; neighbours 8 O at 2.29–2.47 Å
H ×8 at 0.0059 0.3221 0.8953; neighbours 1 O at 0.98 Å
H ×8 at 0.4874 0.6710 0.9563; neighbours 1 O at 0.97 Å
H ×8 at 0.4920 0.2013 0.6585; neighbours 1 O at 0.97 Å
H ×8 at 0.1423 0.6411 0.0150; neighbours 1 O at 0.97 Å
H ×8 at 0.0528 0.8986 0.6491; neighbours 1 O at 0.98 Å
H ×8 at 0.1235 0.5889 0.5097; neighbours 1 O at 0.97 Å
H ×8 at 0.1693 0.4598 0.6975; neighbours 1 O at 0.97 Å
H ×8 at 0.2286 0.0221 0.7461; neighbours 1 O at 0.97 Å
S ×8 at 0.2828 0.5293 0.9107; neighbours 4 O at 1.46–1.50 Å
S ×4 at 0.0000 0.3223 0.7500; neighbours 4 O at 1.47 Å
O ×8 at 0.0151 0.8376 0.8609; neighbours 2 H at 0.97 Å, 1 Dy at 2.35 Å
O ×8 at 0.0412 0.2365 0.9368; neighbours 2 H at 0.97 Å, 1 Dy at 2.47 Å
O ×8 at 0.0337 0.4487 0.6928; neighbours 1 S at 1.48 Å
O ×8 at 0.0855 0.1959 0.7875; neighbours 1 S at 1.47 Å, 1 Dy at 2.30 Å
O ×8 at 0.1995 0.6767 0.8979; neighbours 1 S at 1.47 Å, 1 Dy at 2.34 Å
O ×8 at 0.1621 0.0353 0.6506; neighbours 1 S at 1.46 Å
O ×8 at 0.2411 0.3305 0.9196; neighbours 1 S at 1.46 Å, 1 Dy at 2.29 Å
O ×8 at 0.1443 0.0785 0.5166; neighbours 1 S at 1.50 Å, 1 Dy at 2.42 Å
O ×8 at 0.1567 0.4832 0.5429; neighbours 2 H at 0.97 Å, 1 Dy at 2.41 Å
O ×8 at 0.2589 0.9928 0.7988; neighbours 2 H at 0.97 Å, 1 Dy at 2.31 Å
Volume 395.0 Å³ per formula unit, formation energy -68.86 eV per formula unit

---

DyHSO5
Space group P2_1/c (No. 14), 64 atoms in the conventional cell
Cell: a = 7.960 Å, b = 10.847 Å, c = 11.009 Å, β = 132.54 °
Dy ×4 at 0.2779 0.9232 0.0891; neighbours 8 O at 2.29–2.64 Å
Dy ×4 at 0.7888 0.9385 0.6271; neighbours 8 O at 2.25–2.67 Å
H ×4 at 0.4511 0.9108 0.6448; neighbours 1 O at 0.97 Å
H ×4 at 0.0463 0.1215 0.8829; neighbours 1 O at 0.97 Å
S ×4 at 0.8659 0.8280 0.3658; neighbours 4 O at 1.45–1.49 Å
S ×4 at 0.4080 0.8096 0.8655; neighbours 4 O at 1.46–1.48 Å
O ×4 at 0.3187 0.7647 0.7050; neighbours 1 S at 1.47 Å, 1 Dy at 2.31 Å
O ×4 at 0.6448 0.8720 0.2163; neighbours 1 S at 1.45 Å, 1 Dy at 2.30 Å
O ×4 at 0.4896 0.7047 0.9770; neighbours 1 S at 1.47 Å, 1 Dy at 2.34 Å
O ×4 at 0.5148 0.9867 0.6440; neighbours 1 H at 0.97 Å, 3 Dy at 2.37–2.40 Å
O ×4 at 0.9050 0.6985 0.3449; neighbours 1 S at 1.49 Å, 2 Dy at 2.41–2.64 Å
O ×4 at 0.5934 0.8961 0.9310; neighbours 1 S at 1.46 Å, 1 Dy at 2.29 Å
O ×4 at 0.8733 0.8271 0.5023; neighbours 1 S at 1.46 Å, 1 Dy at 2.25 Å
O ×4 at 0.0467 0.9051 0.4032; neighbours 1 S at 1.46 Å, 1 Dy at 2.30 Å
O ×4 at 0.9700 0.0464 0.8698; neighbours 1 H at 0.97 Å, 3 Dy at 2.32–2.37 Å
O ×4 at 0.2281 0.8728 0.8487; neighbours 1 S at 1.48 Å, 2 Dy at 2.46–2.67 Å
Volume 87.5 Å³ per formula unit, formation energy -19.04 eV per formula unit